Relaxed crystal structures (calculated, from a machine-learned potential, ±0.05 eV/atom)

LiBC
Space group P-6m2 (No. 187), 3 atoms in the conventional cell
Cell: a = 2.736 Å, c = 3.529 Å
Li ×1; neighbours 6 C at 2.37 Å, 6 B at 2.37 Å, 6 Li at 2.74 Å
B ×1; neighbours 3 C at 1.58 Å, 6 Li at 2.37 Å
C ×1; neighbours 3 B at 1.58 Å, 6 Li at 2.37 Å
Volume 22.9 Å³ per formula unit, formation energy −0.430 eV/atom

LiBC4N4
Space group P-43m (No. 215), 10 atoms in the conventional cell
Cell: a = 5.477 Å
Li ×1; neighbours 4 N at 2.00 Å
B ×1; neighbours 4 C at 1.59 Å
C ×4; neighbours 1 N at 1.15 Å, 1 B at 1.59 Å
N ×4; neighbours 1 C at 1.15 Å, 1 Li at 2.00 Å
Volume 164.3 Å³ per formula unit, formation energy −0.060 eV/atom